## Mixtures of solids and their lowest-energy products at 0 K (calculated, from a machine-learned potential)

ReF7 + PdF4: no products of lower energy found

Bi2S3 + 2 Sm -> 2 Bi + Sm2S3
Formation energies (eV): Bi2S3 -1.49; Sm 0.00; Bi 0.00; Sm2S3 -11.94.
ΔE = 2×(0.00) + 1×(-11.94) − 1×(-1.49) − 2×(0.00) = -10.45 ± 0.2 eV

IrF3 + VF5 -> IrF4 + VF4
Formation energies (eV): IrF3 -5.64; VF5 -15.63; IrF4 -6.94; VF4 -14.38.
ΔE = 1×(-6.94) + 1×(-14.38) − 1×(-5.64) − 1×(-15.63) = -0.05 ± 0.07 eV

Pm2S3 + Ga: no products of lower energy found

Si3N4 + AcN: no products of lower energy found

3 HfS2 + 4 Lu -> Hf2S + HfS + 4 LuS
Formation energies (eV): HfS2 -5.339; Lu 0.000; Hf2S -3.659; HfS -3.489; LuS -4.193.
ΔE = 1×(-3.659) + 1×(-3.489) + 4×(-4.193) − 3×(-5.339) − 4×(0.000) ≈ -7.90 ± 0.4 eV


4 ReF7 + 7 Zr ⟶ 4 Re + 7 ZrF4
Formation energies (eV): ReF7 -15.410; Zr 0.000; Re 0.000; ZrF4 -19.887.
ΔE = 4×(0.000) + 7×(-19.887) − 4×(-15.410) − 7×(0.000) ≈ -77.57 ± 0.8 eV

Np2O5 + GeO2: no products of lower energy found

Eu2O3 + 2 Ce ⟶ 2 Eu + Ce2O3
Formation energies (eV): Eu2O3 -17.28; Ce 0.00; Eu 0.00; Ce2O3 -18.76.
ΔE = 2×(0.00) + 1×(-18.76) − 1×(-17.28) − 2×(0.00) = -1.48 ± 0.14 eV

EuN + GaN: no products of lower energy found

MoCl4 + Zr ⟶ Mo + ZrCl4
Formation energies (eV): MoCl4 -4.795; Zr 0.000; Mo 0.000; ZrCl4 -10.244.
ΔE = 1×(0.000) + 1×(-10.244) − 1×(-4.795) − 1×(0.000) ≈ -5.45 ± 0.12 eV

CaTe + Ni: no products of lower energy found

2 Hg2Cl2 + Th ⟶ 4 Hg + ThCl4
Formation energies (eV): Hg2Cl2 -2.727; Th 0.000; Hg 0.000; ThCl4 -12.452.
ΔE = 4×(0.000) + 1×(-12.452) − 2×(-2.727) − 1×(0.000) ≈ -7.00 ± 0.18 eV

5 ReS2 + 6 Np ⟶ 5 Re + 2 Np3S5
Formation energies (eV): ReS2 -1.840; Np 0.000; Re 0.000; Np3S5 -15.957.
ΔE = 5×(0.000) + 2×(-15.957) − 5×(-1.840) − 6×(0.000) ≈ -22.71 ± 1.8 eV

Ho2O3 + MnO: no products of lower energy found

PCl5 + YCl3: no products of lower energy found


ReF7 + CaF2: no products of lower energy found
Cs2S + In2S3 -> 2 CsInS2   -2.17 ± 0.18 eV
PaBr5 + CeBr3: no products of lower energy found
UN2 + 2 Dy -> U + 2 DyN   -3.36 ± 0.4 eV


## Crystal structures of Ti2ReGa (±0.6 kcal/mol)

a) P4/mmm, 60.6 Å³ per formula unit, relative energy 0.0 kcal/mol; a = 4.327 Å, c = 3.234 Å
   Ti (0.000, 0.500, 0.500): 4 Re at 2.70 Å, 4 Ga at 2.70 Å, 6 Ti at 3.06–3.23 Å
   Ga (0.000, 0.000, 0.000): 8 Ti at 2.70 Å, 4 Re at 3.06 Å
   Re (0.500, 0.500, 0.000): 8 Ti at 2.70 Å, 4 Ga at 3.06 Å, 2 Re at 3.23 Å

b) Fm-3m, 60.9 Å³ per formula unit, relative energy 5.6 kcal/mol; a = 6.247 Å
   Ti (0.250, 0.250, 0.750): 4 Re at 2.70 Å, 4 Ga at 2.70 Å, 6 Ti at 3.12 Å
   Ga (0.000, 0.500, 0.000): 8 Ti at 2.70 Å, 6 Re at 3.12 Å
   Re (0.500, 0.500, 0.000): 8 Ti at 2.70 Å, 6 Ga at 3.12 Å


## Crystal structures of Ba2GdReO6 (±6 kJ/mol)

a) Fm-3m, 148.5 Å³ per formula unit, relative energy 0.5 kJ/mol; a = 8.407 Å
   Ba (0.750, 0.750, 0.750): 12 O at 2.98 Å
   Gd (0.000, 0.000, 0.000): 6 O at 2.24 Å
   Re (0.000, 0.000, 0.500): 6 O at 1.96 Å
   O (0.733, 0.000, 0.000): 1 Re at 1.96 Å, 1 Gd at 2.24 Å, 4 Ba at 2.98 Å
b) C2/m, 148.3 Å³ per formula unit, relative energy 0.0 kJ/mol; a = 10.286 Å, b = 5.938 Å, c = 5.954 Å, β = 125.3 °
   Ba (0.250, 0.500, 0.751): 12 O at 2.82–3.14 Å
   Gd (0.500, 0.500, 0.500): 6 O at 2.25 Å
   Re (0.500, 0.000, 0.000): 6 O at 1.96 Å
   O (0.267, 0.000, 0.739): 1 Re at 1.96 Å, 1 Gd at 2.25 Å, 4 Ba at 2.82–3.14 Å
   O (0.514, 0.766, 0.781): 1 Re at 1.97 Å, 1 Gd at 2.25 Å, 4 Ba at 2.89–3.06 Å


## Crystal structures of Re3Ge (±3 kJ/mol)

A) P2_1/m, 58.2 Å³ per formula unit, energy above the lowest 0.0 kJ/mol
   Re: 4 Ge at 2.50–3.10 Å, 10 Re at 2.70–3.48 Å
   Re: 4 Ge at 2.50–3.09 Å, 10 Re at 2.72–3.44 Å
   Re: 4 Ge at 2.50–3.12 Å, 10 Re at 2.70–3.44 Å
   Ge: 12 Re at 2.50–3.12 Å

B) Imm2, 58.5 Å³ per formula unit, energy above the lowest 22.4 kJ/mol
   Re: 10 Re at 2.57–3.77 Å, 4 Ge at 2.61–2.87 Å
   Re: 10 Re at 2.57–3.77 Å, 4 Ge at 2.66–2.77 Å
   Ge: 12 Re at 2.61–2.87 Å


## Crystal structures of Re2H4O9 (±7 meV/atom)

1) P2_1/m, 170.4 Å³ per formula unit, energy above the lowest 0 meV/atom; a = 4.898 Å, b = 8.793 Å, c = 8.057 Å, β = 100.9 °
   Re: 4 to 6 O at 1.70–2.20 Å
   H: 1 O at 0.97 Å
   O: 1 to 2 Re at 1.70–2.20 Å, 0 to 2 H at 0.97 Å
2) P2_1, 172.6 Å³ per formula unit, energy above the lowest 53 meV/atom; a = 4.894 Å, b = 8.697 Å, c = 8.172 Å, β = 97.1 °
   Re: 4 to 6 O at 1.71–2.20 Å
   H: 1 O at 0.97–1.00 Å
   O: 1 to 2 Re at 1.71–2.20 Å, 0 to 2 H at 0.97–1.00 Å


## Crystal structures of ReH3O5

a) P1, 104.2 Å³ per formula unit, relative energy 18 meV/atom
   Re: 4 O at 1.70–1.86 Å
   H: 1 O at 0.97–1.02 Å
   O: 0 to 3 H at 0.97–1.02 Å, 0 to 1 Re at 1.70–1.86 Å

b) P1, 101.4 Å³ per formula unit, relative energy 6 meV/atom
   Re: 4 O at 1.72–1.74 Å
   H: 1 O at 0.99–1.01 Å
   O: 0 to 3 H at 0.99–1.01 Å, 0 to 1 Re at 1.72–1.74 Å

c) P1, 102.4 Å³ per formula unit, relative energy 2 meV/atom
   Re: 4 O at 1.70–1.74 Å
   H: 1 O at 1.00 Å
   O: 0 to 3 H at 1.00 Å, 0 to 1 Re at 1.70–1.74 Å

d) P-1, 102.9 Å³ per formula unit, relative energy 0 meV/atom
   Re: 4 O at 1.71–1.74 Å
   H: 1 O at 1.00 Å
   O: 0 to 3 H at 1.00 Å, 0 to 1 Re at 1.71–1.74 Å

e) P1, 101.5 Å³ per formula unit, relative energy 12 meV/atom
   Re: 4 O at 1.72–1.75 Å
   H: 1 O at 0.99–1.01 Å
   O: 0 to 3 H at 0.99–1.01 Å, 0 to 1 Re at 1.72–1.75 Å


## Crystal structures of Hf2ReAl (±0.6 kcal/mol)

a) Imm2, 72.5 Å³ per formula unit, energy above the lowest 9.2 kcal/mol
   Hf: 4 Re at 2.74–3.43 Å, 4 Al at 2.88 Å, 6 Hf at 3.06–3.34 Å
   Hf: 4 Re at 2.84 Å, 6 Hf at 3.06–3.34 Å, 4 Al at 3.11 Å
   Al: 2 Re at 2.66 Å, 8 Hf at 2.88–3.11 Å
   Re: 2 Al at 2.66 Å, 8 Hf at 2.74–3.43 Å, 2 Re at 3.34 Å
b) Fm-3m, 71.6 Å³ per formula unit, energy above the lowest 0.0 kcal/mol
   Hf: 4 Re at 2.85 Å, 4 Al at 2.85 Å, 6 Hf at 3.30 Å
   Al: 8 Hf at 2.85 Å, 6 Re at 3.30 Å
   Re: 8 Hf at 2.85 Å, 6 Al at 3.30 Å


## Isostructural Hf2ReM, M = Fe, Co, Ni, Cu and Zn, Fm-3m (No. 225) (±1.2 kcal/mol per atom)

| compound | a (Å) | M–Hf distance (Å) | formation energy from the elements (kcal/mol) |
| --- | --- | --- | --- |
| Hf2ReFe | 6.416 | 2.78 | -26 |
| Hf2ReCo | 6.416 | 2.78 | -38 |
| Hf2ReNi | 6.437 | 2.79 | -38 |
| Hf2ReCu | 6.488 | 2.81 | -24 |
| Hf2ReZn | 6.559 | 2.84 | -26 |